Reactions of solids, 0 K (computed, machine-learned potential)

Na2Te + SrI2 = 2 NaI + SrTe
Formation energies (kJ/mol): Na2Te -321; SrI2 -568; NaI -290; SrTe -390.
ΔE = 2×(-290) + 1×(-390) − 1×(-321) − 1×(-568) = -81 ± 17 kJ/mol

GaI3 + ScN = GaN + ScI3
Formation energies (kJ/mol): GaI3 -225; ScN -412; GaN -132; ScI3 -501.
ΔE = 1×(-132) + 1×(-501) − 1×(-225) − 1×(-412) = 4 ± 20 kJ/mol

Mixtures of solids and their lowest-energy products at 0 K

Na2Te + Sc2Te3: no products of lower energy found

BeS + Mn: no products of lower energy found

MnO + Cs: no products of lower energy found

EuBr2 + Hg: no products of lower energy found

TcF4 + 2 Be ⟶ Tc + 2 BeF2
Formation energies (eV): TcF4 -10.17; Be 0.00; Tc 0.00; BeF2 -10.73.
ΔE = 1×(0.00) + 2×(-10.73) − 1×(-10.17) − 2×(0.00) = -11.29 ± 0.14 eV

5 SiO2 + 3 P2O5 ⟶ Si5P6O25
Formation energies (eV): SiO2 -9.555; P2O5 -15.773; Si5P6O25 -99.032.
ΔE = 1×(-99.032) − 5×(-9.555) − 3×(-15.773) ≈ -3.94 ± 0.6 eV

PrBr3 + ThBr4: no products of lower energy found

IrO2 + Pt: no products of lower energy found

Ir2S3 + 6 Na ⟶ 2 Ir + 3 Na2S
Formation energies (eV): Ir2S3 -2.26; Na 0.00; Ir 0.00; Na2S -3.85.
ΔE = 2×(0.00) + 3×(-3.85) − 1×(-2.26) − 6×(0.00) = -9.29 ± 0.4 eV

CCl4 + IrCl3: no products of lower energy found

Na2Te + Ir: no products of lower energy found
ScF3 + CoF2: no products of lower energy found
3 GeBr2 + 2 Nd -> 3 Ge + 2 NdBr3   -1183 ± 20 kJ/mol
Rh2O3 + 3 Co -> 2 Rh + 3 CoO   -284 ± 15 kJ/mol